Crystal structure (computed, ±0.03 eV per atom)

### K3HgN5O11
Space group Pnma (No. 62), 80 atoms in the conventional cell
Cell: a = 11.958 Å, b = 10.501 Å, c = 9.212 Å
K ×4 at 0.4819 0.7500 0.9032; neighbours 6 O at 2.67–3.11 Å
K ×8 at 0.3009 0.4962 0.5616; neighbours 10 O at 2.83–3.09 Å
Hg ×4 at 0.4074 0.7500 0.3140; neighbours 8 O at 2.40–2.54 Å
N ×8 at 0.4612 0.9992 0.2012; neighbours 2 O at 1.25 Å
N ×4 at 0.7497 0.7500 0.7390; neighbours 3 O at 1.25 Å
N ×4 at 0.0360 0.7500 0.9176; neighbours 2 O at 1.24–1.26 Å
N ×4 at 0.6613 0.7500 0.1621; neighbours 2 O at 1.25 Å
O ×8 at 0.5797 0.4102 0.8733; neighbours 1 N at 1.26 Å, 1 Hg at 2.41 Å, 2 K at 2.76–2.86 Å
O ×4 at 0.4306 0.7500 0.5728; neighbours 1 N at 1.26 Å, 1 Hg at 2.40 Å, 3 K at 3.09–3.11 Å
O ×8 at 0.2752 0.8533 0.8201; neighbours 1 N at 1.25 Å, 3 K at 2.81–2.87 Å
O ×4 at 0.2022 0.7500 0.6406; neighbours 1 N at 1.25 Å, 3 K at 2.67–3.00 Å
O ×8 at 0.4751 0.9732 0.3318; neighbours 1 N at 1.25 Å, 1 Hg at 2.49 Å, 2 K at 2.86–2.99 Å
O ×8 at 0.2174 0.8505 0.3306; neighbours 1 N at 1.25 Å, 1 Hg at 2.51 Å, 2 K at 2.85–2.92 Å
O ×4 at 0.0859 0.7500 0.0361; neighbours 1 N at 1.24 Å, 1 Hg at 2.54 Å, 2 K at 2.93 Å
Volume 289.2 Å³ per formula unit, formation energy -14.96 eV per formula unit